Relaxed crystal structure (calculated, ±0.03 eV per atom)

### LiMnPO4
Space group Pnma (No. 62), 28 atoms in the conventional cell
Cell: a = 9.300 Å, b = 6.336 Å, c = 4.898 Å
Li ×4; neighbours 4 O at 1.99–2.18 Å
Mn ×4; neighbours 6 O at 2.08–2.30 Å
P ×4; neighbours 4 O at 1.52–1.56 Å
O ×4; neighbours 1 P at 1.56 Å, 2 Mn at 2.17 Å, 1 Li at 2.18 Å
O ×4; neighbours 1 P at 1.55 Å, 1 Li at 1.99 Å, 2 Mn at 2.30 Å
O ×8; neighbours 1 P at 1.52 Å, 1 Li at 2.05 Å, 1 Mn at 2.08 Å
Volume 72.1 Å³ per formula unit, formation energy -17.90 eV per formula unit

Relaxed crystal structures (±1.2 kcal/mol per atom)

CsTlBr3
Space group Cmm2 (No. 35), 10 atoms in the conventional cell
Cell: a = 8.002 Å, b = 8.021 Å, c = 5.668 Å
Cs ×2 at 0.5000 0.5000 0.0106; neighbours 12 Br at 4.00–4.02 Å
Tl ×2 at 0.5000 0.0000 0.5132; neighbours 6 Br at 2.83 Å
Br ×4 at 0.7500 0.2500 0.5130; neighbours 2 Tl at 2.83 Å, 4 Cs at 4.00–4.02 Å
Br ×2 at 0.5000 0.0000 0.0132; neighbours 2 Tl at 2.83 Å, 4 Cs at 4.00 Å
Volume 181.9 Å³ per formula unit, formation energy -140 kcal/mol

Hf2CuSiAs2
Space group R-3m (No. 166), 18 atoms in the conventional cell
Cell: a = 3.925 Å, c = 25.114 Å
Hf ×6 at 0.0000 0.0000 0.3866; neighbours 3 Si at 2.63 Å, 3 As at 2.70 Å, 1 Cu at 2.85 Å, 9 Hf at 3.51–3.92 Å
Cu ×3 at 0.0000 0.0000 0.5000; neighbours 6 As at 2.65 Å, 2 Hf at 2.85 Å
Si ×3 at 0.3333 0.6667 0.6667; neighbours 6 Hf at 2.63 Å
As ×6 at 0.3333 0.6667 0.5549; neighbours 3 Cu at 2.65 Å, 3 Hf at 2.70 Å
Volume 111.7 Å³ per formula unit, formation energy -75 kcal/mol

Sr4CaCu4HgPr2O14
Space group C2 (No. 5), 52 atoms in the conventional cell
Cell: a = 7.609 Å, b = 7.596 Å, c = 12.657 Å, β = 107.46 °
Sr ×4 at 0.8570 0.2494 0.7109; neighbours 9 O at 2.59–2.77 Å
Sr ×4 at 0.8571 0.7494 0.7152; neighbours 9 O at 2.62–2.78 Å
Ca ×2 at 0.0000 0.7485 0.0000; neighbours 8 O at 2.44–2.47 Å
Pr ×2 at 0.0000 0.2484 0.0000; neighbours 8 O at 2.43–2.45 Å
Pr ×2 at 0.0000 0.9660 0.5000; neighbours 6 O at 2.06–3.27 Å
Cu ×4 at 0.6811 0.4986 0.8615; neighbours 5 O at 1.90–2.33 Å
Cu ×4 at 0.1800 0.4985 0.8592; neighbours 5 O at 1.91–2.28 Å
Hg ×2 at 0.0000 0.4918 0.5000; neighbours 6 O at 2.06–2.75 Å
O ×4 at 0.9361 0.4972 0.8719; neighbours 2 Cu at 1.90 Å, 1 Pr at 2.44 Å, 1 Ca at 2.46 Å, 2 Sr at 2.69 Å
O ×4 at 0.4366 0.4995 0.8719; neighbours 2 Cu at 1.90 Å, 1 Pr at 2.44 Å, 1 Ca at 2.45 Å, 2 Sr at 2.68–2.72 Å
O ×4 at 0.1860 0.2483 0.8736; neighbours 2 Cu at 1.90 Å, 1 Pr at 2.43 Å, 1 Ca at 2.44 Å, 2 Sr at 2.70–2.72 Å
O ×4 at 0.1870 0.7488 0.8706; neighbours 2 Cu at 1.90 Å, 1 Pr at 2.45 Å, 1 Ca at 2.47 Å, 2 Sr at 2.68–2.71 Å
O ×4 at 0.7896 0.7852 0.5007; neighbours 2 Pr at 2.11–3.27 Å, 2 Sr at 2.59–2.62 Å, 2 Hg at 2.70–2.75 Å
O ×4 at 0.5852 0.5051 0.6689; neighbours 1 Pr at 2.06 Å, 1 Cu at 2.33 Å, 4 Sr at 2.70–2.78 Å
O ×4 at 0.0857 0.4926 0.6706; neighbours 1 Hg at 2.06 Å, 1 Cu at 2.28 Å, 4 Sr at 2.69–2.78 Å
Volume 348.9 Å³ per formula unit, formation energy -1350 kcal/mol

UB2O6
Space group C2/c (No. 15), 36 atoms in the conventional cell
Cell: a = 12.505 Å, b = 4.176 Å, c = 10.374 Å, β = 122.28 °
U ×4 at 0.0000 0.2439 0.2500; neighbours 8 O at 1.77–2.61 Å
B ×8 at 0.1992 0.3496 0.7499; neighbours 3 O at 1.33–1.39 Å
O ×8 at 0.9104 0.2481 0.0479; neighbours 1 U at 1.77 Å
O ×8 at 0.8973 0.7589 0.2432; neighbours 1 B at 1.33 Å, 2 U at 2.38–2.49 Å
O ×8 at 0.7016 0.8199 0.2385; neighbours 2 B at 1.38 Å, 1 U at 2.61 Å
Volume 114.5 Å³ per formula unit, formation energy -612 kcal/mol

BaSr3Lu2Bi2O12
Space group P1 (No. 1), 20 atoms in the conventional cell
Cell: a = 5.882 Å, b = 5.925 Å, c = 8.332 Å, α = 89.94 °, β = 89.88 °, γ = 89.90 °
Ba ×1 at 0.9942 0.4793 0.2497; neighbours 12 O at 2.64–3.51 Å
Sr ×1 at 0.5097 0.9642 0.2500; neighbours 10 O at 2.54–3.36 Å
Sr ×1 at 0.0071 0.5398 0.7499; neighbours 9 O at 2.53–3.34 Å
Sr ×1 at 0.4949 0.0311 0.7493; neighbours 9 O at 2.52–3.37 Å
Lu ×1 at 0.5000 0.4989 0.9974; neighbours 6 O at 2.17–2.20 Å
Lu ×1 at 0.0002 0.0031 0.5016; neighbours 6 O at 2.17–2.21 Å
Bi ×1 at 0.5008 0.4989 0.5033; neighbours 6 O at 2.07–2.09 Å
Bi ×1 at 0.9991 0.0020 0.9972; neighbours 6 O at 2.07–2.10 Å
O ×1 at 0.2187 0.2942 0.5432; neighbours 1 Bi at 2.08 Å, 1 Lu at 2.18 Å, 2 Sr at 2.57–2.83 Å, 1 Ba at 2.99 Å
O ×1 at 0.7158 0.2038 0.0418; neighbours 1 Bi at 2.08 Å, 1 Lu at 2.19 Å, 2 Sr at 2.55–2.95 Å, 1 Ba at 2.89 Å
O ×1 at 0.7761 0.7134 0.4727; neighbours 1 Bi at 2.08 Å, 1 Lu at 2.18 Å, 1 Ba at 2.65 Å, 2 Sr at 2.85–2.87 Å
O ×1 at 0.2759 0.7890 0.9546; neighbours 1 Bi at 2.09 Å, 1 Lu at 2.19 Å, 3 Sr at 2.58–3.01 Å, 1 Ba at 3.48 Å
O ×1 at 0.2915 0.7780 0.5453; neighbours 1 Bi at 2.09 Å, 1 Lu at 2.20 Å, 3 Sr at 2.57–2.98 Å, 1 Ba at 3.51 Å
O ×1 at 0.7866 0.7253 0.0302; neighbours 1 Bi at 2.08 Å, 1 Lu at 2.17 Å, 1 Ba at 2.64 Å, 2 Sr at 2.83–2.89 Å
O ×1 at 0.6993 0.2136 0.4587; neighbours 1 Bi at 2.09 Å, 1 Lu at 2.19 Å, 2 Sr at 2.54–2.91 Å, 1 Ba at 2.92 Å
O ×1 at 0.2042 0.2816 0.9560; neighbours 1 Bi at 2.08 Å, 1 Lu at 2.19 Å, 2 Sr at 2.58–2.84 Å, 1 Ba at 2.98 Å
O ×1 at 0.4425 0.5276 0.2572; neighbours 1 Bi at 2.09 Å, 1 Lu at 2.20 Å, 2 Sr at 2.62–3.36 Å, 2 Ba at 2.65–3.26 Å
O ×1 at 0.9205 0.9834 0.7555; neighbours 1 Bi at 2.07 Å, 1 Lu at 2.17 Å, 3 Sr at 2.52–3.34 Å
O ×1 at 0.5831 0.4685 0.7442; neighbours 1 Bi at 2.07 Å, 1 Lu at 2.17 Å, 3 Sr at 2.53–3.37 Å
O ×1 at 0.0797 0.0041 0.2422; neighbours 1 Bi at 2.10 Å, 1 Lu at 2.21 Å, 2 Sr at 2.54–3.36 Å, 2 Ba at 2.86–3.15 Å
Volume 290.4 Å³ per formula unit, formation energy -1259 kcal/mol

K14In4O13
Space group P2_1/c (No. 14), 62 atoms in the conventional cell
Cell: a = 6.793 Å, b = 31.087 Å, c = 6.804 Å, β = 119.09 °
K ×4 at 0.2114 0.2184 0.4460; neighbours 4 O at 2.53–2.74 Å
K ×4 at 0.7710 0.0008 0.5417; neighbours 5 O at 2.60–3.03 Å
K ×4 at 0.7765 0.2741 0.0597; neighbours 5 O at 2.61–3.47 Å
K ×4 at 0.6569 0.4475 0.4987; neighbours 4 O at 2.64–2.85 Å
K ×4 at 0.2478 0.1113 0.4577; neighbours 5 O at 2.58–3.19 Å
K ×4 at 0.2146 0.6130 0.9583; neighbours 5 O at 2.62–2.99 Å
K ×4 at 0.6345 0.6569 0.4958; neighbours 5 O at 2.61–3.53 Å
In ×4 at 0.8423 0.3341 0.4992; neighbours 4 O at 2.04–2.10 Å
In ×4 at 0.8283 0.9449 0.0005; neighbours 4 O at 2.02–2.07 Å
O ×4 at 0.4570 0.6702 0.7924; neighbours 1 In at 2.04 Å, 5 K at 2.57–2.99 Å
O ×4 at 0.8185 0.1724 0.2863; neighbours 1 In at 2.05 Å, 6 K at 2.61–3.47 Å
O ×4 at 0.0316 0.6041 0.4964; neighbours 2 In at 2.06–2.10 Å, 4 K at 2.64–3.16 Å
O ×4 at 0.5289 0.9425 0.7117; neighbours 1 In at 2.03 Å, 6 K at 2.61–3.53 Å
O ×4 at 0.0679 0.2101 0.0018; neighbours 1 In at 2.05 Å, 5 K at 2.53–2.97 Å
O ×4 at 0.8182 0.9429 0.2927; neighbours 1 In at 2.02 Å, 5 K at 2.58–3.01 Å
O ×2 at 0.0000 0.0000 0.0000; neighbours 2 In at 2.07 Å, 4 K at 2.73–2.84 Å
Volume 627.8 Å³ per formula unit, formation energy -1139 kcal/mol

Al6Ge5
Space group R-3c (No. 167), 66 atoms in the conventional cell
Cell: a = 11.415 Å, c = 11.647 Å
Al ×36 at 0.5031 0.4084 0.4255; neighbours 4 Ge at 2.49–2.63 Å, 1 Al at 2.75 Å
Ge ×18 at 0.0195 0.6861 0.5833; neighbours 6 Al at 2.54–2.63 Å
Ge ×12 at 0.0000 0.0000 0.3563; neighbours 1 Ge at 2.48 Å, 3 Al at 2.49 Å
Volume 219.1 Å³ per formula unit, formation energy 5 kcal/mol

LiVP5O15
Space group P2_1/c (No. 14), 88 atoms in the conventional cell
Cell: a = 8.520 Å, b = 13.451 Å, c = 10.157 Å, β = 101.03 °
Li ×4 at 0.5767 0.6196 0.7657; neighbours 4 O at 1.97–2.10 Å
V ×2 at 0.0000 0.0000 0.0000; neighbours 6 O at 1.80–1.99 Å
V ×2 at 0.0000 0.0000 0.5000; neighbours 6 O at 1.83–1.96 Å
P ×4 at 0.3266 0.9073 0.4408; neighbours 4 O at 1.45–1.62 Å
P ×4 at 0.0305 0.8550 0.2558; neighbours 4 O at 1.49–1.57 Å
P ×4 at 0.3119 0.9292 0.8956; neighbours 4 O at 1.45–1.61 Å
P ×4 at 0.9977 0.3615 0.7550; neighbours 4 O at 1.49–1.57 Å
P ×4 at 0.5227 0.7605 0.0109; neighbours 4 O at 1.46–1.65 Å
O ×4 at 0.8107 0.3682 0.7157; neighbours 2 P at 1.57–1.61 Å
O ×4 at 0.5681 0.4629 0.1290; neighbours 1 P at 1.45 Å, 1 Li at 2.10 Å
O ×4 at 0.7932 0.1590 0.6678; neighbours 2 P at 1.56–1.62 Å
O ×4 at 0.0234 0.6235 0.6108; neighbours 1 P at 1.49 Å, 1 V at 1.99 Å
O ×4 at 0.3627 0.2115 0.8686; neighbours 1 P at 1.46 Å, 1 Li at 1.98 Å
O ×4 at 0.9597 0.7490 0.2724; neighbours 2 P at 1.57 Å
O ×4 at 0.9448 0.5730 0.8305; neighbours 1 P at 1.50 Å, 1 V at 1.96 Å
O ×4 at 0.5637 0.7355 0.8811; neighbours 1 P at 1.47 Å, 1 Li at 1.97 Å
O ×4 at 0.5955 0.1713 0.4537; neighbours 2 P at 1.56–1.65 Å
O ×4 at 0.9573 0.6195 0.0976; neighbours 1 P at 1.50 Å, 1 V at 1.96 Å
O ×4 at 0.7903 0.0353 0.4877; neighbours 1 P at 1.55 Å, 1 V at 1.83 Å
O ×4 at 0.4182 0.9911 0.8353; neighbours 1 P at 1.45 Å, 1 Li at 2.02 Å
O ×4 at 0.9257 0.9246 0.8359; neighbours 1 P at 1.49 Å, 1 V at 1.95 Å
O ×4 at 0.7981 0.4853 0.5251; neighbours 1 P at 1.55 Å, 1 V at 1.80 Å
O ×4 at 0.6157 0.1533 0.0063; neighbours 2 P at 1.54–1.64 Å
Volume 285.6 Å³ per formula unit, formation energy -1213 kcal/mol